## Relaxed crystal structures (computed, machine-learned potential, ±0.7 kcal/mol per atom)

### CsAlO2
Space group Fd-3m (No. 227), 32 atoms in the conventional cell, origin choice 2
Cell: a = 8.086 Å
Cs ×8 at 0.6250 0.6250 0.1250; neighbours 12 O at 3.35 Å
Al ×8 at 0.3750 0.8750 0.8750; neighbours 4 O at 1.75 Å
O ×16 at 0.2500 0.7500 0.0000; neighbours 2 Al at 1.75 Å, 6 Cs at 3.35 Å
Volume 66.1 Å³ per formula unit, formation energy -269 kcal/mol
Same arrangement of atoms: RbFeO2, CsScO2, KAlO2, CsVN2

---

### Cs2AlP3O10
Space group P2_1/c (No. 14), 64 atoms in the conventional cell
Cell: a = 12.222 Å, b = 8.901 Å, c = 9.397 Å, β = 95.13 °
Cs ×4 at 0.8552 0.1191 0.9955; neighbours 11 O at 3.04–3.85 Å
Cs ×4 at 0.5407 0.1049 0.2410; neighbours 10 O at 2.95–3.93 Å
Al ×4 at 0.1499 0.1486 0.6455; neighbours 6 O at 1.85–1.93 Å
P ×4 at 0.0489 0.0815 0.3217; neighbours 4 O at 1.50–1.63 Å
P ×4 at 0.7401 0.0349 0.5763; neighbours 4 O at 1.47–1.60 Å
P ×4 at 0.3079 0.2128 0.9332; neighbours 4 O at 1.48–1.64 Å
O ×4 at 0.2350 0.1333 0.8179; neighbours 1 P at 1.52 Å, 1 Al at 1.85 Å, 2 Cs at 3.11–3.55 Å
O ×4 at 0.0666 0.3120 0.7010; neighbours 1 P at 1.51 Å, 1 Al at 1.88 Å, 2 Cs at 3.14–3.48 Å
O ×4 at 0.2518 0.2787 0.5706; neighbours 1 P at 1.52 Å, 1 Al at 1.88 Å, 2 Cs at 3.34–3.89 Å
O ×4 at 0.0535 0.0080 0.7179; neighbours 1 P at 1.50 Å, 1 Al at 1.89 Å, 2 Cs at 3.04–3.85 Å
O ×4 at 0.0578 0.1535 0.4672; neighbours 1 P at 1.50 Å, 1 Al at 1.93 Å, 1 Cs at 3.23 Å
O ×4 at 0.2296 0.9821 0.5746; neighbours 1 P at 1.50 Å, 1 Al at 1.93 Å, 2 Cs at 3.26–3.44 Å
O ×4 at 0.1473 0.9583 0.3228; neighbours 2 P at 1.60–1.63 Å, 2 Cs at 3.07–3.47 Å
O ×4 at 0.6744 0.1671 0.6086; neighbours 1 P at 1.47 Å, 4 Cs at 2.95–3.93 Å
O ×4 at 0.6827 0.8869 0.6230; neighbours 2 P at 1.57–1.64 Å, 1 Cs at 3.12 Å
O ×4 at 0.4226 0.1567 0.9493; neighbours 1 P at 1.48 Å, 3 Cs at 2.99–3.30 Å
Volume 254.5 Å³ per formula unit, formation energy -1021 kcal/mol

---

### CsAl3P6O20
Space group Aea2 (No. 41), 120 atoms in the conventional cell
Cell: a = 12.167 Å, b = 13.250 Å, c = 9.997 Å
Cs ×4 at 0.5000 0.0000 0.0004; neighbours 16 O at 3.02–3.79 Å
Al ×8 at 0.7789 0.7284 0.4508; neighbours 6 O at 1.85–1.91 Å
Al ×4 at 0.0000 0.0000 0.1207; neighbours 4 O at 1.72–1.75 Å
P ×8 at 0.2802 0.9227 0.6969; neighbours 4 O at 1.48–1.61 Å
P ×8 at 0.4578 0.1881 0.4338; neighbours 4 O at 1.48–1.62 Å
P ×8 at 0.3050 0.1326 0.2301; neighbours 4 O at 1.48–1.59 Å
O ×8 at 0.7596 0.1502 0.7974; neighbours 1 P at 1.48 Å, 1 Al at 1.87 Å
O ×8 at 0.6949 0.9848 0.2023; neighbours 2 P at 1.58–1.61 Å, 1 Cs at 3.12 Å
O ×8 at 0.7979 0.8156 0.5996; neighbours 1 P at 1.48 Å, 1 Al at 1.90 Å, 1 Cs at 3.61 Å
O ×8 at 0.9292 0.7290 0.4250; neighbours 1 P at 1.48 Å, 1 Al at 1.85 Å, 1 Cs at 3.77 Å
O ×8 at 0.2253 0.1550 0.3389; neighbours 1 P at 1.49 Å, 1 Al at 1.91 Å, 1 Cs at 3.79 Å
O ×8 at 0.2205 0.3880 0.5544; neighbours 1 P at 1.50 Å, 1 Al at 1.86 Å, 1 Cs at 3.75 Å
O ×8 at 0.8743 0.2337 0.4708; neighbours 1 P at 1.50 Å, 1 Al at 1.88 Å, 1 Cs at 3.47 Å
O ×8 at 0.9268 0.8519 0.7851; neighbours 2 P at 1.59–1.62 Å, 1 Cs at 3.57 Å
O ×8 at 0.9487 0.4046 0.5227; neighbours 1 P at 1.52 Å, 1 Al at 1.72 Å
O ×8 at 0.3941 0.9658 0.7308; neighbours 1 P at 1.54 Å, 1 Al at 1.75 Å, 1 Cs at 3.02 Å
Volume 402.9 Å³ per formula unit, formation energy -1950 kcal/mol

---

### Cs2Al2P2O9
Space group P-1 (No. 2), 15 atoms in the conventional cell
Cell: a = 4.896 Å, b = 7.108 Å, c = 7.971 Å, α = 96.40 °, β = 107.02 °, γ = 108.78 °
Cs ×2 at 0.7750 0.2020 0.3491; neighbours 12 O at 2.95–3.85 Å
Al ×2 at 0.1557 0.2370 0.9699; neighbours 4 O at 1.69–1.76 Å
P ×2 at 0.6168 0.3506 0.7726; neighbours 4 O at 1.49–1.55 Å
O ×2 at 0.0833 0.6915 0.2004; neighbours 1 P at 1.55 Å, 1 Al at 1.75 Å, 3 Cs at 3.40–3.85 Å
O ×2 at 0.6005 0.7411 0.4157; neighbours 1 P at 1.49 Å, 3 Cs at 2.95–3.25 Å
O ×2 at 0.4850 0.2600 0.9134; neighbours 1 P at 1.55 Å, 1 Al at 1.76 Å, 2 Cs at 3.32–3.47 Å
O ×2 at 0.7133 0.5851 0.8236; neighbours 1 P at 1.55 Å, 1 Al at 1.76 Å, 2 Cs at 3.24–3.28 Å
O ×1 at 0.0000 0.0000 0.0000; neighbours 2 Al at 1.69 Å, 4 Cs at 3.60–3.69 Å
Volume 244.6 Å³ per formula unit, formation energy -1016 kcal/mol